Relaxed crystal structures (computed, ±0.04 eV per atom)

### LaClO2
Space group P2_1/m (No. 11), 8 atoms in the conventional cell
Cell: a = 4.912 Å, b = 4.414 Å, c = 6.679 Å, β = 106.29 °
La ×2 at 0.6840 0.2500 0.3270; neighbours 7 O at 2.42–2.72 Å, 4 Cl at 2.88–3.80 Å
Cl ×2 at 0.7182 0.2500 0.9030; neighbours 4 La at 2.88–3.80 Å
O ×2 at 0.2605 0.2500 0.4642; neighbours 1 O at 1.49 Å, 4 La at 2.50–2.72 Å
O ×2 at 0.1071 0.2500 0.6270; neighbours 1 O at 1.49 Å, 3 La at 2.42–2.45 Å
Volume 69.5 Å³ per formula unit, formation energy -10.06 eV per formula unit

### La4PClO8
Space group P2_1/c (No. 14), 112 atoms in the conventional cell
Cell: a = 11.037 Å, b = 11.708 Å, c = 14.716 Å, β = 104.29 °
La ×4 at 0.1663 0.7328 0.7399; neighbours 7 O at 2.35–3.24 Å, 1 Cl at 3.31 Å
La ×4 at 0.6790 0.7428 0.5086; neighbours 7 O at 2.35–3.36 Å, 1 Cl at 3.12 Å
La ×4 at 0.4270 0.0001 0.8649; neighbours 5 O at 2.31–2.57 Å, 2 Cl at 3.23–3.29 Å
La ×4 at 0.9081 0.4980 0.6353; neighbours 8 O at 2.42–2.62 Å
La ×4 at 0.5753 0.0001 0.6263; neighbours 5 O at 2.37–2.59 Å, 2 Cl at 3.06–3.11 Å
La ×4 at 0.9165 0.9992 0.6131; neighbours 6 O at 2.32–2.60 Å
La ×4 at 0.1590 0.2609 0.7369; neighbours 7 O at 2.32–3.21 Å, 1 Cl at 3.24 Å
La ×4 at 0.6699 0.2611 0.5039; neighbours 7 O at 2.36–3.37 Å, 1 Cl at 3.15 Å
P ×4 at 0.9855 0.2443 0.4931; neighbours 4 O at 1.53–1.55 Å
P ×4 at 0.7411 0.9865 0.8725; neighbours 4 O at 1.53–1.55 Å
Cl ×4 at 0.4425 0.8050 0.7078; neighbours 4 La at 3.11–3.31 Å
Cl ×4 at 0.3210 0.0795 0.6498; neighbours 4 La at 3.06–3.24 Å
O ×4 at 0.0686 0.3062 0.4396; neighbours 1 P at 1.53 Å, 3 La at 2.58–3.24 Å
O ×4 at 0.0391 0.1232 0.5195; neighbours 1 P at 1.55 Å, 2 La at 2.56–2.60 Å
O ×4 at 0.8511 0.2296 0.4305; neighbours 1 P at 1.55 Å, 2 La at 2.51–2.52 Å
O ×4 at 0.9792 0.3083 0.5823; neighbours 1 P at 1.53 Å, 3 La at 2.54–3.37 Å
O ×4 at 0.8548 0.0198 0.8365; neighbours 1 P at 1.53 Å, 3 La at 2.56–3.21 Å
O ×4 at 0.7500 0.0294 0.9722; neighbours 1 P at 1.53 Å, 3 La at 2.62–3.36 Å
O ×4 at 0.7263 0.8553 0.8702; neighbours 1 P at 1.54 Å, 2 La at 2.50 Å
O ×4 at 0.6234 0.0386 0.8053; neighbours 1 P at 1.55 Å, 2 La at 2.57–2.59 Å
O ×4 at 0.2639 0.1269 0.8552; neighbours 4 La at 2.31–2.46 Å
O ×4 at 0.7475 0.8776 0.6307; neighbours 4 La at 2.37–2.41 Å
O ×4 at 0.4941 0.3781 0.5017; neighbours 4 La at 2.35–2.43 Å
O ×4 at 0.7466 0.1227 0.6205; neighbours 4 La at 2.36–2.42 Å
O ×4 at 0.5015 0.8720 0.4997; neighbours 4 La at 2.37–2.45 Å
O ×4 at 0.7356 0.3695 0.6451; neighbours 4 La at 2.33–2.46 Å
O ×4 at 0.0114 0.8726 0.7301; neighbours 4 La at 2.32–2.45 Å
O ×4 at 0.0069 0.1237 0.7339; neighbours 4 La at 2.32–2.42 Å
Volume 230.4 Å³ per formula unit, formation energy -49.86 eV per formula unit

### La3ReCl3O6
Space group P6_3/m (No. 176), 26 atoms in the conventional cell
Cell: a = 9.375 Å, c = 5.397 Å
La ×6 at 0.6879 0.0923 0.2500; neighbours 6 O at 2.44–2.64 Å, 4 Cl at 2.94–3.06 Å
Re ×2 at 0.3333 0.6667 0.2500; neighbours 6 O at 1.92 Å
Cl ×6 at 0.0476 0.2399 0.2500; neighbours 4 La at 2.94–3.06 Å
O ×12 at 0.3619 0.5252 0.4775; neighbours 1 Re at 1.92 Å, 3 La at 2.44–2.64 Å
Volume 205.4 Å³ per formula unit, formation energy -38.70 eV per formula unit
Same arrangement of atoms: Pr3NbCl3O6, Pr3WCl3O6, Nd3TaCl3O6, Gd3WCl3O6

### La3Si2Cl3O7
Space group P2_1 (No. 4), 30 atoms in the conventional cell
Cell: a = 5.339 Å, b = 12.104 Å, c = 7.876 Å, β = 108.78 °
La ×2 at 0.4775 0.5059 0.0808; neighbours 5 O at 2.45–2.85 Å, 5 Cl at 2.99–3.21 Å
La ×2 at 0.0652 0.2499 0.2001; neighbours 5 O at 2.35–2.60 Å, 4 Cl at 2.88–3.29 Å
La ×2 at 0.2121 0.5287 0.5292; neighbours 6 O at 2.34–2.81 Å, 3 Cl at 2.96–3.06 Å
Si ×2 at 0.2818 0.8434 0.5657; neighbours 4 O at 1.59–1.64 Å
Si ×2 at 0.8918 0.4549 0.8162; neighbours 4 O at 1.60–1.64 Å
Cl ×2 at 0.3403 0.1305 0.5597; neighbours 4 La at 2.97–3.10 Å
Cl ×2 at 0.5115 0.2535 0.9932; neighbours 4 La at 2.88–3.29 Å
Cl ×2 at 0.9589 0.1250 0.8354; neighbours 4 La at 2.96–3.21 Å
O ×2 at 0.6000 0.4963 0.8066; neighbours 1 Si at 1.61 Å, 2 La at 2.45–2.51 Å
O ×2 at 0.9442 0.8935 0.0020; neighbours 1 Si at 1.60 Å, 2 La at 2.35–2.53 Å
O ×2 at 0.7694 0.2167 0.4008; neighbours 1 Si at 1.59 Å, 2 La at 2.34–2.60 Å
O ×2 at 0.9116 0.0566 0.1959; neighbours 1 Si at 1.64 Å, 3 La at 2.48–2.55 Å
O ×2 at 0.4119 0.3828 0.3715; neighbours 1 Si at 1.62 Å, 3 La at 2.50–2.85 Å
O ×2 at 0.1172 0.8831 0.3624; neighbours 2 Si at 1.63 Å, 1 La at 2.81 Å
O ×2 at 0.8601 0.4111 0.3094; neighbours 1 Si at 1.64 Å, 3 La at 2.52–2.54 Å
Volume 241.0 Å³ per formula unit, formation energy -51.11 eV per formula unit

### La2ThTaCl3O6
Space group Pm (No. 6), 26 atoms in the conventional cell
Cell: a = 9.294 Å, b = 5.426 Å, c = 9.310 Å, β = 119.52 °
La ×1 at 0.3188 0.5000 0.9153; neighbours 6 O at 2.44–2.71 Å, 4 Cl at 3.02–3.04 Å
La ×1 at 0.4058 0.0000 0.3083; neighbours 6 O at 2.44–2.56 Å, 4 Cl at 2.96–3.07 Å
La ×1 at 0.9071 0.0000 0.5961; neighbours 6 O at 2.43–2.64 Å, 4 Cl at 2.93–3.06 Å
La ×1 at 0.6860 0.0000 0.0906; neighbours 6 O at 2.41–2.67 Å, 4 Cl at 2.98–3.06 Å
Th ×1 at 0.5859 0.5000 0.6767; neighbours 6 O at 2.33–2.56 Å, 4 Cl at 3.03–3.09 Å
Th ×1 at 0.0853 0.5000 0.4132; neighbours 6 O at 2.29–2.66 Å, 4 Cl at 2.99–3.08 Å
Ta ×1 at 0.3344 0.0000 0.6664; neighbours 6 O at 1.98–2.00 Å
Ta ×1 at 0.6666 0.5000 0.3346; neighbours 6 O at 1.97–2.00 Å
Cl ×1 at 0.9470 0.5000 0.7633; neighbours 3 La at 3.02–3.06 Å, 1 Th at 3.04 Å
Cl ×1 at 0.8132 0.5000 0.0476; neighbours 2 Th at 3.03–3.08 Å, 2 La at 3.06 Å
Cl ×1 at 0.2319 0.5000 0.1906; neighbours 1 Th at 2.99 Å, 3 La at 3.04–3.07 Å
Cl ×1 at 0.0538 0.0000 0.2449; neighbours 2 La at 2.98–3.03 Å, 2 Th at 3.07 Å
Cl ×1 at 0.1904 0.0000 0.9449; neighbours 4 La at 2.96–3.03 Å
Cl ×1 at 0.7596 0.0000 0.8106; neighbours 2 La at 2.93–3.00 Å, 2 Th at 3.09 Å
O ×2 at 0.6363 0.7312 0.4843; neighbours 1 Ta at 2.00 Å, 1 Th at 2.41 Å, 2 La at 2.44–2.64 Å
O ×2 at 0.8470 0.7307 0.3646; neighbours 1 Ta at 2.00 Å, 1 Th at 2.38 Å, 2 La at 2.43–2.67 Å
O ×2 at 0.5231 0.7355 0.1621; neighbours 1 Ta at 1.97 Å, 3 La at 2.41–2.56 Å
O ×2 at 0.3629 0.2414 0.5205; neighbours 1 Ta at 2.00 Å, 2 Th at 2.33–2.66 Å, 1 La at 2.56 Å
O ×2 at 0.1565 0.2386 0.6316; neighbours 1 Ta at 2.00 Å, 1 Th at 2.29 Å, 2 La at 2.53–2.71 Å
O ×2 at 0.4813 0.2390 0.8354; neighbours 1 Ta at 1.98 Å, 2 La at 2.44–2.55 Å, 1 Th at 2.56 Å
Volume 204.3 Å³ per formula unit, formation energy -45.67 eV per formula unit

### La2ThTaCl3O6
Space group Pm (No. 6), 78 atoms in the conventional cell
Cell: a = 9.325 Å, b = 16.260 Å, c = 9.326 Å, β = 119.99 °
La ×1 at 0.0886 0.0000 0.6836; neighbours 6 O at 2.42–2.69 Å, 4 Cl at 2.99–3.07 Å
La ×2 at 0.5956 0.3335 0.9089; neighbours 6 O at 2.45–2.69 Å, 4 Cl at 2.98–3.08 Å
La ×1 at 0.6819 0.5000 0.5954; neighbours 6 O at 2.44–2.72 Å, 4 Cl at 2.99–3.08 Å
La ×2 at 0.3140 0.3341 0.4041; neighbours 6 O at 2.41–2.66 Å, 4 Cl at 2.97–3.05 Å
La ×1 at 0.3102 0.0000 0.4050; neighbours 6 O at 2.45–2.61 Å, 4 Cl at 2.97–3.05 Å
La ×2 at 0.4043 0.1679 0.0895; neighbours 6 O at 2.42–2.67 Å, 4 Cl at 2.97–3.06 Å
La ×1 at 0.9099 0.5000 0.3124; neighbours 6 O at 2.44–2.63 Å, 4 Cl at 2.96–3.04 Å
La ×2 at 0.9083 0.8333 0.3129; neighbours 6 O at 2.45–2.64 Å, 4 Cl at 2.98–3.05 Å
Th ×2 at 0.0915 0.3325 0.6774; neighbours 6 O at 2.28–2.63 Å, 4 Cl at 3.00–3.10 Å
Th ×1 at 0.5883 0.0000 0.9112; neighbours 6 O at 2.30–2.60 Å, 4 Cl at 3.00–3.06 Å
Th ×2 at 0.6782 0.1656 0.5866; neighbours 6 O at 2.30–2.59 Å, 4 Cl at 3.00–3.08 Å
Th ×1 at 0.4158 0.5000 0.0953; neighbours 6 O at 2.29–2.54 Å, 4 Cl at 3.00–3.09 Å
Ta ×1 at 0.3357 0.5000 0.6702; neighbours 6 O at 1.97–2.00 Å
Ta ×2 at 0.3339 0.1665 0.6657; neighbours 6 O at 1.95–2.02 Å
Ta ×2 at 0.6686 0.3332 0.3341; neighbours 6 O at 1.95–2.02 Å
Ta ×1 at 0.6656 0.0000 0.3329; neighbours 6 O at 1.98–2.00 Å
Cl ×1 at 0.0509 0.5000 0.8115; neighbours 1 La at 2.99 Å, 3 Th at 3.09 Å
Cl ×2 at 0.0464 0.1672 0.8101; neighbours 2 Th at 3.00–3.08 Å, 2 La at 3.04–3.07 Å
Cl ×1 at 0.7622 0.5000 0.9487; neighbours 4 La at 2.96–3.05 Å
Cl ×2 at 0.7610 0.1651 0.9463; neighbours 2 La at 2.98–3.08 Å, 2 Th at 3.04–3.06 Å
Cl ×2 at 0.8137 0.3313 0.7602; neighbours 2 La at 2.98–3.08 Å, 2 Th at 3.05–3.07 Å
Cl ×1 at 0.8112 0.0000 0.7656; neighbours 3 Th at 3.00–3.08 Å, 1 La at 3.04 Å
Cl ×1 at 0.1904 0.5000 0.2382; neighbours 1 Th at 3.00 Å, 3 La at 3.02 Å
Cl ×2 at 0.1889 0.1675 0.2395; neighbours 4 La at 2.97–3.05 Å
Cl ×2 at 0.2358 0.3350 0.0454; neighbours 2 Th at 3.00–3.07 Å, 2 La at 3.05 Å
Cl ×1 at 0.2426 0.0000 0.0517; neighbours 4 La at 2.99–3.05 Å
Cl ×1 at 0.9456 0.0000 0.1848; neighbours 3 La at 2.97–3.05 Å, 1 Th at 3.02 Å
Cl ×2 at 0.9487 0.3337 0.1879; neighbours 4 La at 2.97–3.05 Å
O ×2 at 0.3594 0.5779 0.8466; neighbours 1 Ta at 2.00 Å, 1 La at 2.45 Å, 2 Th at 2.46–2.63 Å
O ×2 at 0.3535 0.2465 0.8350; neighbours 1 Ta at 1.98 Å, 2 La at 2.45–2.52 Å, 1 Th at 2.55 Å
O ×2 at 0.3701 0.9126 0.8439; neighbours 1 Ta at 1.99 Å, 1 Th at 2.30 Å, 2 La at 2.52–2.69 Å
O ×2 at 0.1580 0.4207 0.5267; neighbours 1 Ta at 2.00 Å, 1 Th at 2.30 Å, 2 La at 2.53–2.66 Å
O ×2 at 0.1601 0.0896 0.5217; neighbours 1 Ta at 1.95 Å, 3 La at 2.42–2.61 Å
O ×2 at 0.1567 0.2481 0.5228; neighbours 1 Ta at 2.02 Å, 1 Th at 2.28 Å, 2 La at 2.53–2.64 Å
O ×2 at 0.4784 0.4209 0.6399; neighbours 1 Ta at 1.97 Å, 3 La at 2.41–2.60 Å
O ×2 at 0.4821 0.7585 0.6335; neighbours 1 Ta at 1.98 Å, 1 Th at 2.42 Å, 2 La at 2.44–2.69 Å
O ×2 at 0.4875 0.0868 0.6443; neighbours 1 Ta at 2.01 Å, 1 La at 2.45 Å, 2 Th at 2.46–2.60 Å
O ×2 at 0.5266 0.2537 0.3697; neighbours 1 Ta at 1.99 Å, 1 Th at 2.30 Å, 2 La at 2.53–2.66 Å
O ×2 at 0.5227 0.9204 0.3676; neighbours 1 Ta at 2.00 Å, 1 Th at 2.30 Å, 2 La at 2.53–2.67 Å
O ×2 at 0.5185 0.5872 0.3540; neighbours 1 Ta at 1.98 Å, 2 La at 2.44–2.53 Å, 1 Th at 2.54 Å
O ×2 at 0.8486 0.4087 0.4819; neighbours 1 Ta at 1.98 Å, 1 Th at 2.42 Å, 2 La at 2.44–2.72 Å
O ×2 at 0.8358 0.9205 0.4812; neighbours 1 Ta at 1.98 Å, 2 La at 2.45–2.52 Å, 1 Th at 2.56 Å
O ×2 at 0.8442 0.2536 0.4877; neighbours 1 Ta at 2.02 Å, 1 La at 2.45 Å, 2 Th at 2.45–2.59 Å
O ×2 at 0.6362 0.0772 0.1541; neighbours 1 Ta at 1.99 Å, 1 Th at 2.43 Å, 2 La at 2.43–2.64 Å
O ×2 at 0.6345 0.4145 0.1573; neighbours 1 Ta at 2.01 Å, 1 Th at 2.29 Å, 2 La at 2.53–2.63 Å
O ×2 at 0.6388 0.2563 0.1604; neighbours 1 Ta at 1.95 Å, 3 La at 2.42–2.62 Å
Volume 204.1 Å³ per formula unit, formation energy -45.70 eV per formula unit

* * *

Mixtures of solids and their lowest-energy products at 0 K

LaCl3 + W: no products of lower energy found
Yb2Se3 + SnSe: no products of lower energy found
P3N5 + Ge3N4: no products of lower energy found
9 P2S5 + 2 PtS2 → 2 PtP2 + 7 P2S7   -61 ± 90 kJ/mol

* * *

Crystal structures of BaLa2Cl8 (±7 kJ/mol)

1) C2/m, 289.9 Å³ per formula unit, relative energy 0.0 kJ/mol; a = 8.662 Å, b = 12.730 Å, c = 5.413 Å, β = 103.8 °
   Ba (0.000, 0.000, 0.500): 12 Cl at 3.11–3.60 Å
   La (0.500, 0.820, 0.000): 8 Cl at 2.87–2.90 Å
   Cl (0.191, 0.130, 0.082): 2 La at 2.88–2.90 Å, 2 Ba at 3.52–3.60 Å
   Cl (0.379, 0.000, 0.691): 2 La at 2.89 Å, 1 Ba at 3.20 Å
   Cl (0.500, 0.256, 0.500): 2 La at 2.87 Å, 1 Ba at 3.11 Å
2) I-4, 318.4 Å³ per formula unit, relative energy 90.6 kJ/mol; a = 12.598 Å, c = 8.025 Å
   Ba (0.000, 0.000, 0.000): 8 Cl at 3.12–3.14 Å
   Ba (0.500, 0.000, 0.750): 8 Cl at 3.06–3.59 Å
   La (0.136, 0.720, 0.685): 7 Cl at 2.65–2.94 Å
   Cl (0.944, 0.633, 0.556): 2 La at 2.85–2.94 Å, 1 Ba at 3.06 Å
   Cl (0.930, 0.879, 0.320): 1 La at 2.65 Å, 1 Ba at 3.12 Å
   Cl (0.242, 0.967, 0.079): 2 La at 2.89–2.94 Å, 1 Ba at 3.14 Å
   Cl (0.163, 0.728, 0.330): 2 La at 2.86 Å, 1 Ba at 3.59 Å
3) C2/c, 370.4 Å³ per formula unit, relative energy 64.3 kJ/mol; a = 18.656 Å, b = 9.915 Å, c = 9.194 Å, β = 119.4 °
   Ba (0.000, 0.998, 0.750): 8 Cl at 3.03–3.19 Å
   La (0.216, 0.763, 0.216): 7 Cl at 2.78–2.93 Å
   Cl (0.162, 0.824, 0.866): 2 La at 2.87–2.93 Å, 1 Ba at 3.17 Å
   Cl (0.044, 0.814, 0.046): 1 La at 2.83 Å, 2 Ba at 3.03 Å
   Cl (0.180, 0.510, 0.676): 2 La at 2.78–2.81 Å
   Cl (0.164, 0.832, 0.461): 2 La at 2.86–2.93 Å, 1 Ba at 3.19 Å

* * *

Median bond lengths in relaxed crystals

La–Cl: neighbours 8; average length, median 2.92 Å; average length, middle 80% 2.88–2.95 Å; crystals 22; example Ba3La2Cl12. Sm–Cl: neighbours 8; average length, median 3.01 Å; average length, middle 80% 2.83–3.02 Å; crystals 4; example SmAl2Cl8. Eu–Cl: neighbours 8; average length, median 3.00 Å; average length, middle 80% 2.97–3.00 Å; crystals 5; example RbEu2Cl5. Dy–Cl: neighbours 8; average length, median 2.84 Å; average length, middle 80% 2.77–2.97 Å; crystals 5; example Dy5Cl11.

* * *

Mixtures of solids and their lowest-energy products at 0 K

LaCl3 + Rh: no products of lower energy found
BF3 + Dy → B + DyF3   -530 ± 10 kJ/mol
Cr2S3 + Rh: no products of lower energy found

* * *

Crystal structures of MgCo2La2O6 (±1.7 kcal/mol)

1) P1, 140.1 Å³ per formula unit, relative energy 0.0 kcal/mol
   La: 8 O at 2.36–3.20 Å
   Mg: 5 O at 1.97–2.30 Å
   Co: 5 to 6 O at 1.98–2.45 Å
   O: 0 to 1 Mg at 1.97–2.30 Å, 1 to 2 Co at 1.98–2.45 Å, 2 to 3 La at 2.36–3.20 Å

2) P-1, 145.1 Å³ per formula unit, relative energy 13.1 kcal/mol
   La: 7 O at 2.33–3.07 Å
   Mg: 6 O at 2.00–2.12 Å
   Co: 4 to 6 O at 1.97–2.30 Å
   O: 1 Mg at 2.00–2.12 Å, 1 to 2 Co at 1.97–2.30 Å, 2 to 3 La at 2.33–3.07 Å

* * *

Crystal structures of LiCoLa4O8 (±2 kcal/mol)

1) C2/m, 179.3 Å³ per formula unit, relative energy 0.0 kcal/mol; a = 16.631 Å, b = 5.283 Å, c = 16.626 Å, β = 100.9 °
   Li: 6 O at 1.90–2.34 Å
   La: 9 O at 2.34–2.90 Å
   Co: 6 O at 1.83–2.30 Å
   O: 0 to 1 Li at 1.90–2.34 Å, 4 to 5 La at 2.34–2.90 Å, 0 to 1 Co at 1.83–2.30 Å

2) Cmmm, 179.7 Å³ per formula unit, relative energy 1.2 kcal/mol; a = 5.273 Å, b = 12.913 Å, c = 5.277 Å
   Li: 6 O at 1.90–2.32 Å
   La: 9 O at 2.36–2.70 Å
   Co: 6 O at 1.83–2.29 Å
   O: 0 to 1 Li at 1.90–2.32 Å, 4 to 5 La at 2.36–2.70 Å, 0 to 1 Co at 1.83–2.29 Å

3) I4_1/amd, 179.7 Å³ per formula unit, relative energy 1.2 kcal/mol; a = 5.275 Å, c = 25.826 Å
   Li: 6 O at 1.90–2.32 Å
   La: 9 O at 2.36–2.70 Å
   Co: 6 O at 1.83–2.29 Å
   O: 0 to 1 Li at 1.90–2.32 Å, 4 to 5 La at 2.36–2.70 Å, 0 to 1 Co at 1.83–2.29 Å